Relaxed crystal structure (calculated, ±3 kJ/mol per atom)

ZnCoBi2O7
Space group P2_1/c (No. 14), 88 atoms in the conventional cell
Cell: a = 7.092 Å, b = 14.025 Å, c = 11.560 Å, β = 108.45 °
Zn ×4 at 0.0037 0.4888 0.8513; neighbours 5 O at 1.98–2.22 Å
Zn ×4 at 0.2417 0.8729 0.8692; neighbours 5 O at 2.00–2.25 Å
Co ×4 at 0.6176 0.6950 0.0397; neighbours 6 O at 1.81–2.00 Å
Co ×4 at 0.9729 0.7675 0.2005; neighbours 6 O at 1.84–1.97 Å
Bi ×4 at 0.8205 0.9193 0.9410; neighbours 6 O at 2.11–2.86 Å
Bi ×4 at 0.4363 0.9794 0.6391; neighbours 6 O at 2.05–2.32 Å
Bi ×4 at 0.4763 0.7028 0.7191; neighbours 6 O at 2.05–2.33 Å
Bi ×4 at 0.9480 0.1982 0.5302; neighbours 7 O at 2.08–2.61 Å
O ×4 at 0.9162 0.0261 0.0819; neighbours 1 Zn at 2.00 Å, 2 Bi at 2.11–2.16 Å
O ×4 at 0.9715 0.8045 0.8332; neighbours 1 Co at 1.84 Å, 1 Zn at 2.06 Å, 2 Bi at 2.11–2.48 Å
O ×4 at 0.0214 0.8241 0.0678; neighbours 1 Co at 1.85 Å, 2 Bi at 2.15 Å
O ×4 at 0.6434 0.2397 0.9876; neighbours 1 Co at 2.00 Å, 2 Bi at 2.23–2.33 Å, 1 Zn at 2.25 Å
O ×4 at 0.9695 0.3711 0.1935; neighbours 1 Co at 1.86 Å, 1 Zn at 2.06 Å, 1 Bi at 2.08 Å
O ×4 at 0.1105 0.3460 0.9029; neighbours 2 Co at 1.92–1.97 Å, 1 Zn at 2.16 Å, 1 Bi at 2.23 Å
O ×4 at 0.4139 0.3527 0.8135; neighbours 1 Co at 1.90 Å, 2 Bi at 2.05–2.31 Å
O ×4 at 0.7255 0.4765 0.7421; neighbours 2 Zn at 1.98–2.00 Å, 1 Bi at 2.05 Å
O ×4 at 0.8459 0.4482 0.9818; neighbours 2 Zn at 2.08–2.22 Å, 2 Bi at 2.09–2.19 Å
O ×4 at 0.3704 0.9368 0.2179; neighbours 3 Bi at 2.09–2.78 Å
O ×4 at 0.7066 0.8069 0.1326; neighbours 2 Co at 1.88 Å, 1 Bi at 2.17 Å
O ×4 at 0.6700 0.7710 0.3961; neighbours 1 Co at 1.87 Å, 3 Bi at 2.10–2.86 Å
O ×4 at 0.2380 0.7222 0.2351; neighbours 1 Co at 1.90 Å, 1 Zn at 2.04 Å, 1 Bi at 2.05 Å
O ×4 at 0.5071 0.9162 0.4724; neighbours 1 Co at 1.81 Å, 2 Bi at 2.07–2.32 Å
Volume 136.3 Å³ per formula unit, formation energy −1075 kJ/mol